Relaxed crystal structures (computed, ±0.04 eV per atom)

### Gd2InSbO7
Space group Imma (No. 74), 44 atoms in the conventional cell
Cell: a = 7.301 Å, b = 7.475 Å, c = 10.433 Å
Gd ×4 at 0.7500 0.7500 0.2500
Gd ×4 at 0.0000 0.0000 0.0000
In ×4 at 0.7500 0.7500 0.7500
Sb ×4 at 0.5000 0.5000 0.0000
O ×4 at 0.0000 0.2500 0.1466
O ×4 at 0.5000 0.7500 0.0658
O ×16 at 0.1993 0.0251 0.3752
O ×4 at 0.0000 0.2500 0.8716
Volume 142.3 Å³ per formula unit, formation energy -31.03 eV per formula unit

### Na2FeO3
Space group P2_1 (No. 4), 12 atoms in the conventional cell
Cell: a = 6.006 Å, b = 5.103 Å, c = 6.043 Å, β = 114.97 °
Na ×2 at 0.9993 0.5198 0.1779
Na ×2 at 0.3217 0.0201 0.5019
Fe ×2 at 0.6587 0.0471 0.1590
O ×2 at 0.9472 0.9805 0.1769
O ×2 at 0.3222 0.4814 0.5536
O ×2 at 0.6025 0.4091 0.1042
Volume 84.0 Å³ per formula unit, formation energy -9.57 eV per formula unit

### Ba3U2P4O20
Space group P2_1/c (No. 14), 58 atoms in the conventional cell
Cell: a = 9.544 Å, b = 8.832 Å, c = 10.217 Å, β = 97.40 °
Ba ×2 at 0.5000 0.0000 0.0000
Ba ×4 at 0.1946 0.2070 0.6121
U ×4 at 0.8347 0.2365 0.8284
P ×4 at 0.1322 0.9821 0.8783
P ×4 at 0.4677 0.3445 0.8593
O ×4 at 0.9703 0.3550 0.6700
O ×4 at 0.7453 0.4632 0.7060
O ×4 at 0.8116 0.0317 0.9747
O ×4 at 0.0656 0.1391 0.8550
O ×4 at 0.6086 0.2604 0.8865
O ×4 at 0.4924 0.5125 0.9279
O ×4 at 0.3572 0.2618 0.9244
O ×4 at 0.4246 0.3788 0.7164
O ×4 at 0.9025 0.3735 0.9515
O ×4 at 0.7782 0.1064 0.7009
Volume 427.0 Å³ per formula unit, formation energy -87.02 eV per formula unit

---

Relaxed crystal structures (±0.04 eV/atom)

Mg6NiMnO8
Space group P4/mmm (No. 123), 16 atoms in the conventional cell
Cell: a = 4.218 Å, c = 8.428 Å
Mg ×1 at 0.5000 0.5000 0.5000; neighbours 6 O at 2.05–2.11 Å
Mg ×1 at 0.0000 0.0000 0.5000; neighbours 6 O at 2.11 Å
Mg ×4 at 0.0000 0.5000 0.7490; neighbours 6 O at 2.10–2.12 Å
Mn ×1 at 0.5000 0.5000 0.0000; neighbours 6 O at 2.11–2.17 Å
Ni ×1 at 0.0000 0.0000 0.0000; neighbours 6 O at 2.10 Å
O ×2 at 0.5000 0.5000 0.7430; neighbours 5 Mg at 2.05–2.11 Å, 1 Mn at 2.17 Å
O ×2 at 0.0000 0.0000 0.7504; neighbours 1 Ni at 2.10 Å, 5 Mg at 2.11 Å
O ×2 at 0.0000 0.5000 0.0000; neighbours 2 Mn at 2.11 Å, 2 Ni at 2.11 Å, 2 Mg at 2.12 Å
O ×2 at 0.0000 0.5000 0.5000; neighbours 6 Mg at 2.10 Å
Volume 150.0 Å³ per formula unit, formation energy −2.745 eV/atom
Same arrangement of atoms: Mg6CdMnO8, Mg6CoCuO8, Mg6CuVO8, SrMg6CuO8

---

Cs2O2
Space group I4/mmm (No. 139), 4 atoms in the conventional cell
Cell: a = 4.513 Å, c = 5.623 Å
Cs ×2 at 0.5000 0.5000 0.0000; neighbours 6 O at 2.81–3.19 Å
O ×2 at 0.0000 0.0000 0.0000; neighbours 6 Cs at 2.81–3.19 Å
Volume 114.5 Å³ per formula unit, formation energy −0.813 eV/atom

---

Li2UMo2O10
Space group P-1 (No. 2), 15 atoms in the conventional cell
Cell: a = 5.904 Å, b = 6.473 Å, c = 7.098 Å, α = 106.10 °, β = 92.73 °, γ = 111.45 °
Li ×2 at 0.0445 0.5877 0.2092; neighbours 4 O at 1.90–2.01 Å
U ×1 at 0.0000 0.0000 0.0000; neighbours 6 O at 1.84–2.22 Å
Mo ×2 at 0.5971 0.1881 0.3554; neighbours 5 O at 1.72–2.58 Å
O ×2 at 0.3380 0.7872 0.3933; neighbours 2 Mo at 1.76–2.58 Å, 1 Li at 1.90 Å
O ×2 at 0.7751 0.4577 0.3389; neighbours 1 Mo at 1.72 Å, 1 Li at 1.92 Å
O ×2 at 0.0370 0.2972 0.0064; neighbours 1 U at 1.84 Å, 2 Li at 1.99–2.01 Å
O ×2 at 0.7105 0.9949 0.1900; neighbours 1 Mo at 1.81 Å, 1 U at 2.22 Å
O ×2 at 0.7162 0.8576 0.7320; neighbours 1 Mo at 1.81 Å, 1 U at 2.21 Å
Volume 239.2 Å³ per formula unit, formation energy −2.421 eV/atom

---

MgCr2S5
Space group P-1 (No. 2), 16 atoms in the conventional cell
Cell: a = 3.510 Å, b = 6.422 Å, c = 13.672 Å, α = 87.11 °, β = 89.98 °, γ = 74.31 °
Mg ×2 at 0.0286 0.9468 0.2886; neighbours 7 S at 2.40–3.00 Å
Cr ×2 at 0.7523 0.4967 0.3936; neighbours 6 S at 2.33–2.49 Å
Cr ×2 at 0.2512 0.4988 0.8974; neighbours 6 S at 2.34–2.48 Å
S ×2 at 0.3504 0.2972 0.7537; neighbours 2 Cr at 2.33–2.38 Å, 2 Mg at 2.40 Å
S ×2 at 0.1443 0.7145 0.4547; neighbours 3 Cr at 2.39 Å, 1 Mg at 2.62 Å
S ×2 at 0.1433 0.7145 0.0332; neighbours 3 Cr at 2.34–2.36 Å
S ×2 at 0.3692 0.2563 0.1738; neighbours 1 S at 2.12 Å, 2 Cr at 2.48 Å, 2 Mg at 2.97–3.00 Å
S ×2 at 0.6281 0.7441 0.6710; neighbours 1 S at 2.12 Å, 2 Cr at 2.49 Å, 2 Mg at 2.66–2.68 Å
Volume 148.1 Å³ per formula unit, formation energy −0.911 eV/atom